## Mg3Ti polymorphs (computed, machine-learned potential, ±3 kJ/mol)

a) Pmmn, 83.5 Å³ per formula unit, relative energy 24.2 kJ/mol; a = 4.904 Å, b = 6.141 Å, c = 5.546 Å; origin choice 2
   Mg (0.750, 0.998, 0.835): 8 Mg at 3.04–3.20 Å, 4 Ti at 3.07–3.25 Å
   Mg (0.750, 0.250, 0.339): 4 Ti at 2.99–3.07 Å, 8 Mg at 3.04–3.20 Å
   Ti (0.750, 0.750, 0.353): 12 Mg at 2.99–3.25 Å
b) Imm2, 83.1 Å³ per formula unit, relative energy 8.1 kJ/mol; a = 2.926 Å, b = 10.166 Å, c = 5.590 Å
   Mg (0.500, 0.000, 0.819): 8 Mg at 2.93–3.15 Å, 4 Ti at 3.15 Å
   Mg (0.000, 0.748, 0.015): 9 Mg at 2.93–3.16 Å, 3 Ti at 3.08–3.11 Å
   Ti (0.500, 0.500, 0.819): 2 Ti at 2.93 Å, 10 Mg at 3.08–3.16 Å
c) Fm-3m, 82.2 Å³ per formula unit, relative energy 20.4 kJ/mol; a = 6.903 Å
   Mg (0.500, 0.000, 0.500): 8 Mg at 2.99 Å, 6 Ti at 3.45 Å
   Mg (0.250, 0.750, 0.750): 10 Mg at 2.99–3.45 Å, 4 Ti at 2.99 Å
   Ti (0.500, 0.500, 0.500): 14 Mg at 2.99–3.45 Å
d) Pm-3m, 82.2 Å³ per formula unit, relative energy 0.0 kJ/mol; a = 4.347 Å
   Mg (0.000, 0.500, 0.000): 4 Ti at 3.07 Å, 8 Mg at 3.07 Å
   Ti (0.500, 0.500, 0.500): 12 Mg at 3.07 Å


## Mg3V2O8 polymorphs (±8 kJ/mol)

1) Cmce, 142.1 Å³ per formula unit, energy above the lowest 0.0 kJ/mol; a = 6.024 Å, b = 11.407 Å, c = 8.275 Å
   Mg (0.000, 0.500, 0.500): 6 O at 2.03–2.12 Å
   Mg (0.250, 0.135, 0.250): 6 O at 2.02–2.12 Å
   V (0.500, 0.380, 0.379): 4 O at 1.69–1.80 Å
   O (0.229, 0.382, 0.002): 1 V at 1.69 Å, 2 Mg at 2.10–2.12 Å
   O (0.000, 0.004, 0.245): 1 V at 1.80 Å, 3 Mg at 2.03–2.12 Å
   O (0.500, 0.252, 0.272): 1 V at 1.71 Å, 2 Mg at 2.02 Å
2) R-3m, 141.7 Å³ per formula unit, energy above the lowest 16.4 kJ/mol; a = 5.990 Å, c = 13.679 Å
   Mg (0.833, 0.667, 0.667): 6 O at 2.02–2.13 Å
   V (0.667, 0.333, 0.458): 4 O at 1.70–1.82 Å
   O (0.308, 0.154, 0.917): 1 V at 1.70 Å, 2 Mg at 2.13 Å
   O (0.667, 0.333, 0.591): 1 V at 1.82 Å, 3 Mg at 2.02 Å


## Mg3Y polymorphs (±7 meV/atom)

A) Pm-3m, 100.1 Å³ per formula unit, energy above the lowest 10 meV/atom; a = 4.644 Å
   Y (0.000, 0.000, 0.000): 12 Mg at 3.28 Å, 6 Y at 4.64 Å
   Mg (0.000, 0.500, 0.500): 8 Mg at 3.28 Å, 4 Y at 3.28 Å

B) P6_3/mmc, 99.1 Å³ per formula unit, energy above the lowest 1 meV/atom; a = 6.657 Å, c = 5.165 Å
   Y (0.667, 0.333, 0.250): 12 Mg at 3.24–3.33 Å, 6 Y at 4.63 Å
   Mg (0.163, 0.326, 0.250): 8 Mg at 3.19–3.40 Å, 4 Y at 3.24–3.33 Å

C) Fm-3m, 96.7 Å³ per formula unit, energy above the lowest 0 meV/atom; a = 7.285 Å
   Y (0.000, 0.000, 0.000): 14 Mg at 3.15–3.64 Å
   Mg (0.000, 0.000, 0.500): 8 Mg at 3.15 Å, 6 Y at 3.64 Å
   Mg (0.250, 0.250, 0.250): 4 Mg at 3.15 Å, 4 Y at 3.15 Å

D) P-6m2, 103.1 Å³ per formula unit, energy above the lowest 135 meV/atom; a = 3.341 Å, c = 10.668 Å
   Y (0.333, 0.667, 0.500): 6 Y at 3.34 Å, 6 Mg at 3.39 Å
   Mg (0.333, 0.667, 0.000): 12 Mg at 3.20–3.34 Å
   Mg (0.000, 0.000, 0.239): 9 Mg at 3.20–3.34 Å, 3 Y at 3.39 Å

E) Fm-3m, 96.9 Å³ per formula unit, energy above the lowest 0 meV/atom; a = 7.290 Å
   Y (0.500, 0.500, 0.500): 14 Mg at 3.16–3.65 Å
   Mg (0.250, 0.250, 0.750): 4 Y at 3.16 Å, 4 Mg at 3.16 Å
   Mg (0.000, 0.000, 0.000): 8 Mg at 3.16 Å, 6 Y at 3.65 Å